Relaxed crystal structures (calculated, ±0.7 kcal/mol per atom)

### CuLaTeS
Space group P2_1/c (No. 14), 16 atoms in the conventional cell
Cell: a = 6.466 Å, b = 7.730 Å, c = 7.411 Å, β = 95.00 °
La ×4 at 0.8528 0.5305 0.7218
Cu ×4 at 0.5660 0.3371 0.0422
Te ×4 at 0.6266 0.8984 0.7794
S ×4 at 0.0919 0.7284 0.0013
Volume 92.2 Å³ per formula unit, formation energy -141 kcal/mol

### HoFeO3
Space group Pnma (No. 62), 20 atoms in the conventional cell
Cell: a = 5.588 Å, b = 7.577 Å, c = 5.249 Å
Ho ×4 at 0.4287 0.7500 0.5200
Fe ×4 at 0.0000 0.5000 0.5000
O ×8 at 0.8057 0.4413 0.1906
O ×4 at 0.9583 0.2500 0.6146
Volume 55.6 Å³ per formula unit, formation energy -330 kcal/mol

### SiO2
Space group R3c (No. 161), 54 atoms in the conventional cell
Cell: a = 11.994 Å, c = 4.648 Å
Si ×18 at 0.8514 0.2823 0.4214
O ×18 at 0.1556 0.5402 0.4400
O ×18 at 0.7838 0.0637 0.8057
Volume 32.2 Å³ per formula unit, formation energy -195 kcal/mol

### KZrO3
Space group Pm-3m (No. 221), 5 atoms in the conventional cell
Cell: a = 4.176 Å
K ×1 at 0.0000 0.0000 0.0000
Zr ×1 at 0.5000 0.5000 0.5000
O ×3 at 0.5000 0.5000 0.0000
Volume 72.8 Å³ per formula unit, formation energy -300 kcal/mol